Relaxed crystal structures (calculated, ±0.03 eV per atom)

Mn3Sb2I4O4
Space group Cmce (No. 64), 52 atoms in the conventional cell
Cell: a = 6.533 Å, b = 13.468 Å, c = 14.935 Å
Mn ×4 at 0.5000 0.0000 0.0000
Mn ×8 at 0.2500 0.0119 0.2500
Sb ×8 at 0.5000 0.3988 0.9452
I ×8 at 0.0000 0.3329 0.8748
I ×8 at 0.0000 0.3664 0.1590
O ×8 at 0.3090 0.5000 0.0000
O ×8 at 0.5000 0.4611 0.8281
Volume 328.5 Å³ per formula unit, formation energy -17.40 eV per formula unit

---

Mn3Sb5I3O9
Space group P-1 (No. 2), 40 atoms in the conventional cell
Cell: a = 8.158 Å, b = 8.763 Å, c = 12.251 Å, α = 77.81 °, β = 84.82 °, γ = 69.51 °
Mn ×2 at 0.7058 0.9911 0.3550
Mn ×2 at 0.0210 0.9680 0.1306
Mn ×2 at 0.6079 0.0952 0.0643
Sb ×2 at 0.8787 0.1871 0.5019
Sb ×2 at 0.2412 0.1636 0.2591
Sb ×2 at 0.5282 0.2170 0.7543
Sb ×2 at 0.1805 0.2765 0.9827
Sb ×2 at 0.7848 0.3321 0.2017
I ×2 at 0.7150 0.3697 0.9206
I ×2 at 0.9088 0.6675 0.3145
I ×2 at 0.4821 0.3071 0.4244
O ×2 at 0.1455 0.0653 0.9819
O ×2 at 0.8617 0.9677 0.4869
O ×2 at 0.7694 0.1145 0.1957
O ×2 at 0.4373 0.1474 0.9059
O ×2 at 0.7803 0.0533 0.7645
O ×2 at 0.5074 0.0241 0.7049
O ×2 at 0.0252 0.2631 0.1361
O ×2 at 0.0819 0.7627 0.6583
O ×2 at 0.6506 0.7967 0.8932
Volume 400.8 Å³ per formula unit, formation energy -29.88 eV per formula unit